# Relaxed crystal structures (calculated, ±0.05 eV/atom)

LiPrS2
Space group Imma (No. 74), 16 atoms in the conventional cell
Cell: a = 5.592 Å, b = 5.594 Å, c = 11.305 Å
Li ×4 at 0.5000 0.2500 0.8742; neighbours 6 S at 2.80–2.85 Å
Pr ×4 at 0.5000 0.7500 0.6250; neighbours 6 S at 2.80–2.81 Å
S ×4 at 0.0000 0.7500 0.6265; neighbours 3 Pr at 2.80 Å, 3 Li at 2.80–2.85 Å
S ×4 at 0.5000 0.2500 0.6238; neighbours 3 Li at 2.80–2.83 Å, 3 Pr at 2.80–2.81 Å
Volume 88.4 Å³ per formula unit, formation energy -2.043 eV/atom

KCaFeBiO6
Space group F-43m (No. 216), 40 atoms in the conventional cell
Cell: a = 7.922 Å
K ×4 at 0.2500 0.7500 0.7500; neighbours 12 O at 2.80 Å
Ca ×4 at 0.7500 0.7500 0.7500; neighbours 12 O at 2.80 Å
Fe ×4 at 0.0000 0.5000 0.5000; neighbours 6 O at 1.90 Å
Bi ×4 at 0.0000 0.5000 0.0000; neighbours 6 O at 2.06 Å
O ×24 at 0.7597 0.0000 0.0000; neighbours 1 Fe at 1.90 Å, 1 Bi at 2.06 Å, 2 Ca at 2.80 Å, 2 K at 2.80 Å
Volume 124.3 Å³ per formula unit, formation energy -1.584 eV/atom
Same arrangement of atoms: BaCaCuBiO6, SrNiPrGdO6, NaEuHfNbO6, PrEuFeHfO6

BaFe2As2
Space group I4/mmm (No. 139), 10 atoms in the conventional cell
Cell: a = 3.939 Å, c = 12.952 Å
Ba ×2 at 0.5000 0.5000 0.5000; neighbours 8 As at 3.36 Å, 8 Fe at 3.79 Å, 4 Ba at 3.94 Å
Fe ×4 at 0.5000 0.0000 0.7500; neighbours 4 As at 2.39 Å, 4 Fe at 2.79 Å, 4 Ba at 3.79 Å
As ×4 at 0.5000 0.5000 0.8548; neighbours 4 Fe at 2.39 Å, 4 Ba at 3.36 Å
Volume 100.5 Å³ per formula unit, formation energy -0.632 eV/atom
Same arrangement of atoms: BaRh2As2, BaZn2P2

RbSi2O5
Space group Pnma (No. 62), 32 atoms in the conventional cell
Cell: a = 11.262 Å, b = 8.109 Å, c = 4.898 Å
Rb ×4 at 0.0174 0.2500 0.4332; neighbours 13 O at 2.77–3.63 Å
Si ×8 at 0.3222 0.0514 0.5037; neighbours 4 O at 1.60–1.64 Å
O ×8 at 0.2936 0.9874 0.8117; neighbours 2 Si at 1.63 Å, 2 Rb at 2.93–3.53 Å
O ×8 at 0.4329 0.9592 0.3652; neighbours 1 Si at 1.60 Å, 3 Rb at 2.77–3.31 Å
O ×4 at 0.3373 0.2500 0.5186; neighbours 2 Si at 1.62 Å, 3 Rb at 3.00–3.63 Å
Volume 111.8 Å³ per formula unit, formation energy -2.633 eV/atom

Nd3Ir4Ge13
Space group Pm-3n (No. 223), 40 atoms in the conventional cell
Cell: a = 9.000 Å
Nd ×6 at 0.0000 0.5000 0.7500; neighbours 12 Ge at 3.14–3.23 Å, 4 Ir at 3.18 Å, 2 Nd at 4.50 Å
Ge ×2 at 0.5000 0.5000 0.5000
Ge ×24 at 0.8051 0.3542 0.5000; neighbours 2 Ir at 2.49 Å, 1 Ge at 2.62 Å, 3 Nd at 3.14–3.23 Å
Ir ×8 at 0.7500 0.2500 0.7500; neighbours 6 Ge at 2.49 Å, 3 Nd at 3.18 Å
Volume 364.5 Å³ per formula unit, formation energy -0.561 eV/atom
Same arrangement of atoms: Y3Ru4Ge13, Tm3Co4Ge13, Ho3Ir4Ge13, Pr3Ru4Ge13

Rb2MnV2Cl2O6
Space group Cm (No. 8), 26 atoms in the conventional cell
Cell: a = 5.368 Å, b = 17.495 Å, c = 5.083 Å, β = 90.62 °
Rb ×4 at 0.0250 0.6269 0.1294; neighbours 7 O at 2.89–3.62 Å, 4 Cl at 3.32–3.67 Å
Mn ×2 at 0.4706 0.5000 0.5902; neighbours 2 O at 2.07 Å, 4 Cl at 2.51–2.79 Å
V ×4 at 0.5301 0.7011 0.6661; neighbours 4 O at 1.63–1.81 Å
Cl ×2 at 0.9504 0.5000 0.6085; neighbours 2 Mn at 2.58–2.79 Å, 4 Rb at 3.32–3.48 Å
Cl ×2 at 0.9825 0.0000 0.0848; neighbours 2 Mn at 2.51–2.57 Å, 4 Rb at 3.32–3.67 Å
O ×4 at 0.4225 0.6170 0.5594; neighbours 1 V at 1.67 Å, 1 Mn at 2.07 Å, 2 Rb at 3.04–3.62 Å
O ×4 at 0.5303 0.7015 0.9858; neighbours 1 V at 1.63 Å, 3 Rb at 3.04–3.10 Å
O ×4 at 0.8413 0.7192 0.5578; neighbours 2 V at 1.79 Å, 2 Rb at 2.89–3.46 Å
Volume 238.7 Å³ per formula unit, formation energy -2.317 eV/atom

---

# Relaxed crystal structure (±0.04 eV per atom)

### K9BiU6O24
Space group Pm-3m (No. 221), 40 atoms in the conventional cell
Cell: a = 8.647 Å
K ×1 at 0.0000 0.0000 0.0000; neighbours 6 O at 2.47 Å
K ×8 at 0.7503 0.7503 0.7503; neighbours 12 O at 3.06 Å
U ×3 at 0.0000 0.0000 0.5000; neighbours 6 O at 1.86–2.21 Å
U ×3 at 0.5000 0.5000 0.0000; neighbours 6 O at 2.01–2.11 Å
Bi ×1 at 0.5000 0.5000 0.5000; neighbours 6 O at 2.32 Å
O ×6 at 0.2853 0.0000 0.0000; neighbours 1 U at 1.86 Å, 5 K at 2.47–3.07 Å
O ×12 at 0.5000 0.2554 0.0000; neighbours 2 U at 2.11–2.21 Å, 4 K at 3.06 Å
O ×6 at 0.5000 0.5000 0.2319; neighbours 1 U at 2.01 Å, 1 Bi at 2.32 Å, 4 K at 3.06 Å
Volume 646.6 Å³ per formula unit, formation energy -114.21 eV per formula unit